# Crystal structures (calculated, ±0.05 eV/atom)

WOF4
Space group P-1 (No. 2), 12 atoms in the conventional cell
Cell: a = 4.944 Å, b = 5.736 Å, c = 6.455 Å, α = 101.13 °, β = 96.52 °, γ = 105.08 °
W ×2 at 0.8550 0.2483 0.7786; neighbours 1 O at 1.67 Å, 5 F at 1.83–2.32 Å
O ×2 at 0.6082 0.9727 0.7164; neighbours 1 W at 1.67 Å
F ×2 at 0.1682 0.1658 0.8920; neighbours 1 W at 1.85 Å
F ×2 at 0.1756 0.6365 0.9236; neighbours 2 W at 1.95–2.32 Å
F ×2 at 0.6393 0.4515 0.7192; neighbours 1 W at 1.84 Å
F ×2 at 0.9973 0.2581 0.5297; neighbours 1 W at 1.83 Å
Volume 85.4 Å³ per formula unit, formation energy −2.583 eV/atom

Cu2HoS2
Space group P-3m1 (No. 164), 5 atoms in the conventional cell
Cell: a = 3.878 Å, c = 6.377 Å
Ho ×1 at 0.0000 0.0000 0.0000; neighbours 6 S at 2.77 Å
Cu ×2 at 0.6667 0.3333 0.6375; neighbours 4 S at 2.34–2.44 Å
S ×2 at 0.6667 0.3333 0.2556; neighbours 4 Cu at 2.34–2.44 Å, 3 Ho at 2.77 Å
Volume 83.0 Å³ per formula unit, formation energy −1.022 eV/atom

IrPb
Space group P6_3/mmc (No. 194), 4 atoms in the conventional cell
Cell: a = 4.082 Å, c = 5.618 Å
Ir ×2 at 0.0000 0.0000 0.5000; neighbours 6 Pb at 2.74 Å, 2 Ir at 2.81 Å
Pb ×2 at 0.6667 0.3333 0.7500; neighbours 6 Ir at 2.74 Å
Volume 40.5 Å³ per formula unit, formation energy 0.224 eV/atom

* * *

# Crystal structures (±1.2 kcal/mol per atom)

TiMnGe
Space group Ima2 (No. 46), 36 atoms in the conventional cell
Cell: a = 7.232 Å, b = 11.057 Å, c = 6.474 Å
Ti ×4 at 0.2500 0.6978 0.2019; neighbours 5 Ge at 2.64–2.94 Å, 6 Mn at 2.71–2.85 Å, 6 Ti at 3.34–3.64 Å
Ti ×4 at 0.7500 0.7728 0.7374; neighbours 6 Ge at 2.62–3.08 Å, 6 Mn at 2.85–3.35 Å, 6 Ti at 3.14–3.64 Å
Ti ×4 at 0.7500 0.9970 0.0869; neighbours 5 Ge at 2.63–2.65 Å, 6 Mn at 2.78–3.12 Å, 6 Ti at 3.14–3.62 Å
Mn ×8 at 0.0423 0.8790 0.3792; neighbours 4 Ge at 2.42–2.49 Å, 6 Ti at 2.71–3.35 Å, 3 Mn at 2.72–3.00 Å
Mn ×4 at 0.5000 0.0000 0.7428; neighbours 4 Ge at 2.46–2.51 Å, 4 Mn at 2.72–3.62 Å, 6 Ti at 2.85–3.10 Å
Ge ×8 at 0.0063 0.6672 0.5049; neighbours 3 Mn at 2.49–2.51 Å, 6 Ti at 2.62–2.66 Å
Ge ×4 at 0.7500 0.9622 0.4925; neighbours 6 Mn at 2.42–2.46 Å, 4 Ti at 2.63–3.08 Å
Volume 43.1 Å³ per formula unit, formation energy -37 kcal/mol

---

BaRu2P2
Space group I4/mmm (No. 139), 10 atoms in the conventional cell
Cell: a = 4.021 Å, c = 12.000 Å
Ba ×2 at 0.0000 0.0000 0.0000; neighbours 8 P at 3.39 Å, 8 Ru at 3.61 Å, 4 Ba at 4.02 Å
P ×4 at 0.5000 0.5000 0.1542; neighbours 4 Ru at 2.32 Å, 4 Ba at 3.39 Å
Ru ×4 at 0.0000 0.5000 0.2500; neighbours 4 P at 2.32 Å, 4 Ru at 2.84 Å, 4 Ba at 3.61 Å
Volume 97.0 Å³ per formula unit, formation energy -110 kcal/mol

---

Sc2VIr5B2
Space group P4/mbm (No. 127), 20 atoms in the conventional cell
Cell: a = 9.163 Å, c = 3.165 Å
Sc ×4 at 0.3243 0.8243 0.0000; neighbours 3 B at 2.63–2.77 Å, 10 Ir at 2.77–2.93 Å, 2 Sc at 3.16 Å, 2 V at 3.38 Å
V ×2 at 0.0000 0.0000 0.0000; neighbours 8 Ir at 2.61 Å, 2 V at 3.16 Å, 4 Sc at 3.38 Å
B ×4 at 0.1216 0.6216 0.0000; neighbours 6 Ir at 2.23 Å, 3 Sc at 2.63–2.77 Å
Ir ×8 at 0.2149 0.0705 0.5000; neighbours 2 B at 2.23 Å, 2 V at 2.61 Å, 6 Ir at 2.69–3.16 Å, 4 Sc at 2.84–2.93 Å
Ir ×2 at 0.0000 0.5000 0.5000; neighbours 4 B at 2.23 Å, 6 Ir at 2.69–3.16 Å, 4 Sc at 2.77 Å
Volume 132.9 Å³ per formula unit, formation energy -175 kcal/mol

---

MnH7C3NO7
Space group P2_12_12_1 (No. 19), 76 atoms in the conventional cell
Cell: a = 7.773 Å, b = 7.961 Å, c = 13.117 Å
Mn ×4 at 0.5556 0.9936 0.5860; neighbours 6 O at 2.15–2.22 Å
H ×4 at 0.5424 0.6676 0.7218; neighbours 1 C at 1.10 Å
H ×4 at 0.3814 0.2925 0.4644; neighbours 1 C at 1.10 Å
H ×4 at 0.2254 0.7970 0.5248; neighbours 1 C at 1.10 Å
H ×4 at 0.1962 0.9589 0.7146; neighbours 1 O at 0.99 Å
H ×4 at 0.0887 0.7530 0.7767; neighbours 1 N at 1.03 Å
H ×4 at 0.9099 0.8161 0.7111; neighbours 1 N at 1.04 Å
H ×4 at 0.9367 0.8673 0.8367; neighbours 1 N at 1.04 Å
C ×4 at 0.4167 0.7248 0.7368; neighbours 1 H at 1.10 Å, 2 O at 1.26 Å
C ×4 at 0.2996 0.2757 0.5319; neighbours 1 H at 1.10 Å, 2 O at 1.25–1.26 Å
C ×4 at 0.3133 0.7772 0.4604; neighbours 1 H at 1.10 Å, 2 O at 1.25–1.27 Å
N ×4 at 0.9984 0.8470 0.7676; neighbours 3 H at 1.03 Å, 1 O at 1.41 Å
O ×4 at 0.3836 0.8607 0.6914; neighbours 1 C at 1.26 Å, 1 Mn at 2.20 Å
O ×4 at 0.3157 0.6526 0.7972; neighbours 1 C at 1.26 Å, 1 Mn at 2.22 Å
O ×4 at 0.3423 0.1686 0.5965; neighbours 1 C at 1.25 Å, 1 Mn at 2.17 Å
O ×4 at 0.1684 0.3684 0.5390; neighbours 1 C at 1.26 Å, 1 Mn at 2.16 Å
O ×4 at 0.4565 0.8476 0.4608; neighbours 1 C at 1.25 Å, 1 Mn at 2.16 Å
O ×4 at 0.2612 0.6822 0.3893; neighbours 1 C at 1.27 Å, 1 Mn at 2.15 Å
O ×4 at 0.0812 0.9965 0.7378; neighbours 1 H at 0.99 Å, 1 N at 1.41 Å
Volume 202.9 Å³ per formula unit, formation energy -422 kcal/mol